# Mixtures of solids and their lowest-energy products at 0 K (computed, machine-learned potential)

Sb2Se3 + 2 Dy -> 2 Sb + Dy2Se3   -9.46 ± 0.3 eV
CeCl3 + Ho: no products of lower energy found
CeF4 + MoF6: no products of lower energy found


3 PtI2 + 2 Sc ⟶ 3 Pt + 2 ScI3   −9.35 ± 0.2 eV
NiCl2 + LiCl: no products of lower energy found


3 TiI4 + 4 Ac → 3 Ti + 4 AcI3   -334 ± 9 kcal/mol
MgF2 + Ga: no products of lower energy found
CCl4 + AsCl3: no products of lower energy found
PCl3 + Au: no products of lower energy found
Eu2S3 + Y → 2 EuS + YS   -102 ± 5 kcal/mol
BeSe + Mg → Be + MgSe   -22 ± 3 kcal/mol
MgS + U → Mg + US   -1 ± 6 kcal/mol
NH3 + HoN: no products of lower energy found


OsBr4 + ThBr4: no products of lower energy found
Hg2Br2 + Cd = 2 Hg + CdBr2   -115 ± 10 kJ/mol
IrF3 + Y = Ir + YF3   -1190 ± 10 kJ/mol
RbBr + Na: no products of lower energy found
Co2S3 + EuS: no products of lower energy found
TcCl4 + RhCl3: no products of lower energy found
Ag2O + ThO2: no products of lower energy found
2 SnS + 2 Na2S = Sn + Na4SnS4   -64 ± 30 kJ/mol